Relaxed crystal structures (calculated, machine-learned potential, ±5 kJ/mol per atom)

Mg2AuZn
Space group Imm2 (No. 44), 8 atoms in the conventional cell
Cell: a = 3.435 Å, b = 7.827 Å, c = 5.801 Å
Mg ×4 at 0.5000 0.7009 0.6673; neighbours 3 Au at 2.73–2.77 Å, 3 Zn at 2.86–2.95 Å, 7 Mg at 3.14–3.46 Å
Zn ×2 at 0.0000 0.0000 0.7549; neighbours 2 Au at 2.62 Å, 6 Mg at 2.86–2.95 Å
Au ×2 at 0.5000 0.0000 0.4133; neighbours 2 Zn at 2.62 Å, 6 Mg at 2.73–2.77 Å
Volume 78.0 Å³ per formula unit, formation energy -86 kJ/mol

Ba2MgLaBiO6
Space group P1 (No. 1), 11 atoms in the conventional cell
Cell: a = 5.792 Å, b = 5.874 Å, c = 7.215 Å, α = 70.99 °, β = 69.81 °, γ = 63.87 °
Ba ×1 at 0.8115 0.8458 0.1848; neighbours 8 O at 2.56–3.43 Å
Ba ×1 at 0.2036 0.2087 0.9189; neighbours 7 O at 2.49–3.30 Å
La ×1 at 0.0156 0.0836 0.5113; neighbours 6 O at 2.21–2.73 Å
Mg ×1 at 0.4704 0.4727 0.3706; neighbours 4 O at 1.93–2.04 Å
Bi ×1 at 0.5721 0.5983 0.7986; neighbours 3 O at 2.02–2.07 Å
O ×1 at 0.1711 0.7066 0.8338; neighbours 1 Bi at 2.06 Å, 3 Ba at 2.72–3.30 Å, 1 La at 2.73 Å
O ×1 at 0.2578 0.8218 0.2619; neighbours 1 Mg at 1.93 Å, 1 La at 2.39 Å, 3 Ba at 2.76–3.12 Å
O ×1 at 0.8255 0.3064 0.2167; neighbours 1 Mg at 1.94 Å, 1 La at 2.44 Å, 3 Ba at 2.49–3.07 Å
O ×1 at 0.6825 0.2002 0.8701; neighbours 1 Bi at 2.07 Å, 3 Ba at 2.60–3.18 Å, 1 La at 2.73 Å
O ×1 at 0.3205 0.2080 0.5198; neighbours 1 Mg at 1.94 Å, 1 La at 2.21 Å, 2 Ba at 2.72–3.43 Å
O ×1 at 0.6695 0.5479 0.5134; neighbours 1 Bi at 2.02 Å, 1 Mg at 2.04 Å, 1 Ba at 2.56 Å, 1 La at 2.58 Å
Volume 202.4 Å³ per formula unit, formation energy -2800 kJ/mol

LaYCu2
Space group Pmm2 (No. 25), 4 atoms in the conventional cell
Cell: a = 3.515 Å, b = 5.048 Å, c = 5.050 Å
La ×1 at 0.5000 0.0000 0.6261; neighbours 8 Cu at 3.07 Å, 6 La at 3.52–5.05 Å, 4 Y at 3.56 Å
Y ×1 at 0.5000 0.5000 0.1243; neighbours 8 Cu at 3.07–3.09 Å, 2 Y at 3.52 Å, 4 La at 3.56 Å
Cu ×1 at 0.0000 0.5000 0.6220; neighbours 4 Y at 3.07–3.09 Å, 4 La at 3.08 Å
Cu ×1 at 0.0000 0.0000 0.1276; neighbours 4 La at 3.07 Å, 4 Y at 3.08 Å
Volume 89.6 Å³ per formula unit, formation energy -54 kJ/mol

Co2VN3
Space group Cmc2_1 (No. 36), 24 atoms in the conventional cell
Cell: a = 9.328 Å, b = 5.456 Å, c = 5.127 Å
V ×4 at 0.0000 0.6674 0.0383; neighbours 4 N at 1.81–1.88 Å
Co ×8 at 0.1659 0.8313 0.5275; neighbours 4 N at 1.95–1.98 Å
N ×8 at 0.1587 0.8293 0.1444; neighbours 1 V at 1.81 Å, 3 Co at 1.95–1.97 Å
N ×4 at 0.0000 0.6520 0.6738; neighbours 2 V at 1.87 Å, 2 Co at 1.98 Å
Volume 65.2 Å³ per formula unit, formation energy -68 kJ/mol

V4P3
Space group Cmcm (No. 63), 56 atoms in the conventional cell
Cell: a = 3.233 Å, b = 13.262 Å, c = 17.204 Å
V ×8 at 0.0000 0.2635 0.1606; neighbours 6 P at 2.33–2.56 Å, 8 V at 2.78–3.39 Å
V ×8 at 0.0000 0.4663 0.1195; neighbours 5 P at 2.34–2.42 Å, 9 V at 2.65–3.23 Å
V ×8 at 0.0000 0.3326 0.9711; neighbours 5 P at 2.40–2.46 Å, 11 V at 2.79–3.39 Å
V ×4 at 0.0000 0.0000 0.0000; neighbours 4 P at 2.39–2.47 Å, 10 V at 2.65–3.23 Å
V ×4 at 0.5000 0.4415 0.7500; neighbours 6 P at 2.34–2.47 Å, 8 V at 3.03–3.23 Å
P ×8 at 0.0000 0.0973 0.1172; neighbours 7 V at 2.33–2.40 Å
P ×8 at 0.0000 0.1577 0.9239; neighbours 8 V at 2.41–2.47 Å
P ×4 at 0.0000 0.3034 0.7500; neighbours 6 V at 2.40–2.44 Å
P ×4 at 0.5000 0.0826 0.7500; neighbours 6 V at 2.34–2.56 Å
Volume 92.2 Å³ per formula unit, formation energy -593 kJ/mol

Mg2Ir3
Space group C2/m (No. 12), 50 atoms in the conventional cell
Cell: a = 18.551 Å, b = 5.160 Å, c = 8.490 Å, β = 97.01 °
Mg ×4 at 0.2803 0.0000 0.5850; neighbours 4 Mg at 2.80–3.10 Å, 12 Ir at 2.83–3.22 Å
Mg ×4 at 0.0549 0.5000 0.8857; neighbours 10 Ir at 2.91–3.02 Å, 5 Mg at 2.98–3.38 Å
Mg ×4 at 0.2908 0.0000 0.9445; neighbours 12 Ir at 2.90–3.06 Å, 4 Mg at 3.04–3.19 Å
Mg ×4 at 0.4221 0.0000 0.5028; neighbours 6 Ir at 2.75–2.80 Å, 7 Mg at 2.80–3.41 Å
Mg ×4 at 0.0212 0.0000 0.6816; neighbours 8 Ir at 2.75–3.03 Å, 7 Mg at 3.09–3.41 Å
Ir ×4 at 0.3700 0.5000 0.5277; neighbours 5 Ir at 2.57–2.68 Å, 7 Mg at 2.77–3.14 Å
Ir ×8 at 0.1681 0.2509 0.7299; neighbours 5 Ir at 2.50–2.59 Å, 7 Mg at 2.75–3.22 Å
Ir ×2 at 0.0000 0.0000 0.0000; neighbours 6 Ir at 2.57–2.64 Å, 6 Mg at 2.78–2.98 Å
Ir ×4 at 0.2153 0.0000 0.2439; neighbours 6 Ir at 2.50–2.67 Å, 6 Mg at 2.96–3.05 Å
Ir ×4 at 0.1360 0.0000 0.9679; neighbours 6 Ir at 2.53–2.65 Å, 6 Mg at 2.90–3.03 Å
Ir ×8 at 0.4095 0.2351 0.7956; neighbours 6 Ir at 2.43–2.73 Å, 6 Mg at 2.75–3.06 Å
Volume 80.7 Å³ per formula unit, formation energy -113 kJ/mol

SnP2Cl8O3
Space group P-1 (No. 2), 28 atoms in the conventional cell
Cell: a = 8.442 Å, b = 8.764 Å, c = 10.448 Å, α = 70.21 °, β = 71.15 °, γ = 65.60 °
Sn ×2 at 0.9036 0.7921 0.2396; neighbours 3 O at 2.11–2.13 Å, 3 Cl at 2.33–2.35 Å
P ×2 at 0.7851 0.2103 0.0648; neighbours 2 O at 1.50 Å, 2 Cl at 1.98 Å
P ×2 at 0.2245 0.8062 0.3713; neighbours 1 O at 1.48 Å, 3 Cl at 1.95 Å
Cl ×2 at 0.5236 0.2782 0.0892; neighbours 1 P at 1.99 Å
Cl ×2 at 0.7834 0.2037 0.4369; neighbours 1 P at 1.96 Å
Cl ×2 at 0.0424 0.4925 0.2951; neighbours 1 Sn at 2.34 Å
Cl ×2 at 0.2517 0.1830 0.9213; neighbours 1 Sn at 2.35 Å
Cl ×2 at 0.2861 0.0098 0.2564; neighbours 1 P at 1.95 Å
Cl ×2 at 0.3337 0.1783 0.5683; neighbours 1 Sn at 2.33 Å
Cl ×2 at 0.8149 0.4100 0.0904; neighbours 1 P at 1.98 Å
Cl ×2 at 0.4226 0.6042 0.3201; neighbours 1 P at 1.96 Å
O ×2 at 0.9485 0.1856 0.6405; neighbours 1 P at 1.48 Å, 1 Sn at 2.13 Å
O ×2 at 0.8460 0.0613 0.1821; neighbours 1 P at 1.50 Å, 1 Sn at 2.11 Å
O ×2 at 0.1323 0.8098 0.0811; neighbours 1 P at 1.50 Å, 1 Sn at 2.12 Å
Volume 323.5 Å³ per formula unit, formation energy -1906 kJ/mol

LiEuYO2
Space group Cm (No. 8), 10 atoms in the conventional cell
Cell: a = 6.049 Å, b = 3.374 Å, c = 8.759 Å, β = 93.12 °
Li ×2 at 0.2813 0.0000 0.2268; neighbours 2 O at 2.29 Å
Eu ×2 at 0.4198 0.5000 0.8669; neighbours 3 O at 2.67–2.74 Å
Y ×2 at 0.0652 0.5000 0.5210; neighbours 6 O at 2.27–2.35 Å
O ×2 at 0.2423 0.0000 0.6586; neighbours 3 Y at 2.30–2.35 Å, 3 Eu at 2.67–2.74 Å
O ×2 at 0.3823 0.5000 0.3933; neighbours 3 Y at 2.27 Å, 2 Li at 2.29 Å
Volume 89.3 Å³ per formula unit, formation energy -1168 kJ/mol